## Lowest-energy products of mixtures of solids, 0 K (computed)

3 PuSe2 + 4 Tm ⟶ Pu + 2 PuSe + 4 TmSe   -199 ± 11 kcal/mol
LuF3 + Pd: no products of lower energy found
2 PbS + Hf ⟶ 2 Pb + HfS2   -77 ± 4 kcal/mol
SbCl3 + RhCl3: no products of lower energy found
Ho2O3 + Ag2O: no products of lower energy found
TmCl3 + RhCl3: no products of lower energy found
Li2S + Re: no products of lower energy found
4 Hg2Cl2 + 3 PdCl2 ⟶ 7 HgCl2 + Pd3Hg   -26 ± 4 kcal/mol
NdI3 + BiI3: no products of lower energy found
CdI2 + AsI3: no products of lower energy found

OsS2 + Lu2S3: no products of lower energy found
3 CeF4 + U → 3 CeF3 + UF3   −220 ± 7 kcal/mol
AgCl + UCl6: no products of lower energy found
Na2O + MnO2 → Na2MnO3   −43 ± 2 kcal/mol
Ce2S3 + MnS: no products of lower energy found
DyF3 + Y → Dy + YF3   −8 ± 2 kcal/mol